## Lowest-energy products of mixtures of solids, 0 K (calculated, machine-learned potential)

MnCl2 + PCl3: no products of lower energy found
YbCl3 + NbCl5: no products of lower energy found
Bi2Se3 + IrSe2: no products of lower energy found
AuBr3 + RbBr ⟶ RbAuBr4   -11 ± 1 kcal/mol


## Crystal structure (±0.03 eV per atom)

### Na2MnCl4
Space group Pbam (No. 55), 14 atoms in the conventional cell
Cell: a = 6.857 Å, b = 11.849 Å, c = 3.816 Å
Na ×4 at 0.0837 0.6807 0.5000; neighbours 7 Cl at 2.78–3.43 Å
Mn ×2 at 0.5000 0.5000 0.0000; neighbours 6 Cl at 2.49–2.58 Å
Cl ×4 at 0.7409 0.5442 0.5000; neighbours 2 Mn at 2.58 Å, 3 Na at 2.85–3.43 Å
Cl ×4 at 0.1238 0.1980 0.0000; neighbours 1 Mn at 2.49 Å, 4 Na at 2.78 Å
Volume 155.0 Å³ per formula unit, formation energy -13.69 eV per formula unit


## Bond lengths by coordination number

bond	neighbours	average length, median (Å)	average length, middle 80% (Å)	crystals	example
Mn(II)–Cl	6	2.53	2.51–2.55	19	Na2Mn3Cl8


## Lowest-energy products of mixtures of solids, 0 K

MnCl2 + Mo: no products of lower energy found
NbCl5 + PCl5 -> NbPCl10   -14 ± 2 kcal/mol
PCl5 + HCl: no products of lower energy found
AsCl5 + RbCl: no products of lower energy found
4 PbS + 3 P2S5 -> P2S7 + 4 PbPS3   -66 ± 15 kcal/mol
Rh2O3 + Ga2O3: no products of lower energy found


MnCl2 + EuCl3: no products of lower energy found
CeTe2 + 4 K -> Ce + 2 K2Te   -57 ± 6 kcal/mol
PtS + 2 Pb -> PtPb + PbS   -14 ± 3 kcal/mol
Pm2O3 + PdO: no products of lower energy found
3 IrO2 + 8 Tl -> 3 Ir + 2 Tl4O3   -42 ± 8 kcal/mol
ZnBr2 + Nb: no products of lower energy found
FeSe + 2 Rb -> Fe + Rb2Se   -73 ± 4 kcal/mol
MoO2 + BeO: no products of lower energy found


MnCl2 + Sn: no products of lower energy found

Ag2Te + CdTe: no products of lower energy found

BaS + Tl: no products of lower energy found

CaCl2 + Tb: no products of lower energy found

Pm2S3 + Sm2S3: no products of lower energy found

IrSe2 + PuSe2: no products of lower energy found

InF3 + Y → In + YF3
Formation energies (kcal/mol): InF3 -254; Y 0; In 0; YF3 -415.
ΔE = 1×(0) + 1×(-415) − 1×(-254) − 1×(0) = -161 ± 2 kcal/mol

SmBr3 + TlBr3: no products of lower energy found

BF3 + 2 SnF2 → Sn2BF7
Formation energies (kcal/mol): BF3 -279; SnF2 -163; Sn2BF7 -621.
ΔE = 1×(-621) − 1×(-279) − 2×(-163) = -16 ± 1.7 kcal/mol

3 PF5 + 5 Nd → 3 P + 5 NdF3
Formation energies (kcal/mol): PF5 -387.66; Nd 0.00; P 0.00; NdF3 -406.11.
ΔE = 3×(0.00) + 5×(-406.11) − 3×(-387.66) − 5×(0.00) ≈ -868 ± 10 kcal/mol


MnCl2 + PrCl3: no products of lower energy found
Zr3N4 + 3 Sr3N2 -> 2 Sr4ZrN4 + SrZrN2   -379 ± 70 kJ/mol
Y2Te3 + BeTe: no products of lower energy found
2 As2O5 + 4 CrO3 -> 3 O2 + 4 CrAsO4   -82 ± 60 kJ/mol
Ga2Se3 + SiSe2: no products of lower energy found
TcF4 + AlF3: no products of lower energy found


## Crystal structure (±0.03 eV/atom)

FeNCl3
Space group P6_3/mmc (No. 194), 10 atoms in the conventional cell
Cell: a = 6.851 Å, c = 5.910 Å
Fe ×2; neighbours 6 Cl at 2.38 Å
N ×2
Cl ×6; neighbours 2 Fe at 2.38 Å
Volume 120.1 Å³ per formula unit, formation energy 0.183 eV/atom


## NClO2 polymorphs (±3 kJ/mol)

A) P4bm, 78.5 Å³ per formula unit, energy above the lowest 0.1 kJ/mol; a = 6.373 Å, c = 3.868 Å
   N (0.000, 0.000, 0.968): no near neighbours
   Cl (0.500, 0.000, 0.292): 2 O at 1.47 Å
   O (0.862, 0.638, 0.495): 1 Cl at 1.47 Å

B) P-42_1m, 78.7 Å³ per formula unit, energy above the lowest 0.0 kJ/mol; a = 6.361 Å, c = 3.890 Å
   N (0.000, 0.000, 0.500): no near neighbours
   Cl (0.000, 0.500, 0.837): 2 O at 1.47 Å
   O (0.639, 0.861, 0.962): 1 Cl at 1.47 Å


## NSClO4 polymorphs (±1.1 kcal/mol)

a) P2_1/c, 105.4 Å³ per formula unit, relative energy 0.0 kcal/mol; a = 8.897 Å, b = 6.833 Å, c = 7.406 Å, β = 110.5 °
   S (0.718, 0.416, 0.217): 3 O at 1.44 Å, 1 Cl at 2.06 Å
   N (0.738, 0.859, 0.248): 1 O at 1.06 Å
   Cl (0.921, 0.246, 0.319): 1 S at 2.06 Å
   O (0.590, 0.275, 0.149): 1 S at 1.44 Å
   O (0.745, 0.536, 0.071): 1 S at 1.44 Å
   O (0.717, 0.529, 0.382): 1 S at 1.45 Å
   O (0.616, 0.900, 0.175): 1 N at 1.06 Å
b) P2_1/c, 144.4 Å³ per formula unit, relative energy 113.7 kcal/mol; a = 10.922 Å, b = 8.093 Å, c = 6.705 Å, β = 102.9 °
   S (0.817, 0.110, 0.529): 2 O at 1.43 Å
   N (0.598, 0.674, 0.218): 1 Cl at 1.60 Å
   Cl (0.534, 0.853, 0.209): 1 N at 1.60 Å
   O (0.172, 0.174, 0.906): 1 O at 1.21 Å
   O (0.129, 0.056, 0.978): 1 O at 1.21 Å
   O (0.735, 0.303, 0.132): 1 S at 1.44 Å
   O (0.942, 0.172, 0.550): 1 S at 1.43 Å